## Relaxed crystal structures (calculated, machine-learned potential, ±5 kJ/mol per atom)

Co5B16
Space group Pmma (No. 51), 42 atoms in the conventional cell
Cell: a = 19.037 Å, b = 2.923 Å, c = 5.455 Å
Co ×4 at 0.8468 0.5000 0.5724
Co ×4 at 0.8163 0.0000 0.9508
Co ×2 at 0.0000 0.5000 0.0000
B ×2 at 0.7500 0.5000 0.7805
B ×4 at 0.8382 0.5000 0.2113
B ×4 at 0.9293 0.0000 0.5068
B ×2 at 0.7500 0.0000 0.6064
B ×4 at 0.9310 0.5000 0.3051
B ×4 at 0.8952 0.5000 0.9845
B ×4 at 0.7973 0.0000 0.3294
B ×4 at 0.9910 0.0000 0.2938
B ×4 at 0.9234 0.0000 0.8222
Volume 151.8 Å³ per formula unit, formation energy -222 kJ/mol

Na10La4Nb4Si9S3O48
Space group P1 (No. 1), 234 atoms in the conventional cell
Cell: a = 8.943 Å, b = 16.056 Å, c = 22.240 Å, α = 92.78 °, β = 92.00 °, γ = 90.83 °
Na: neighbours 5 to 8 O at 2.21–3.05 Å
La: neighbours 6 to 9 O at 2.20–3.27 Å
Nb: neighbours 5 to 6 O at 1.84–2.43 Å
Si: neighbours 4 O at 1.56–1.74 Å
S: neighbours 4 O at 1.44–1.51 Å
O: neighbours 0 to 1 S at 1.44–1.51 Å, 0 to 4 Na at 2.21–3.05 Å, 0 to 2 La at 2.20–3.27 Å, 0 to 1 Si at 1.56–1.74 Å, 0 to 1 Nb at 1.84–2.43 Å
Volume 1062.4 Å³ per formula unit, formation energy -20598 kJ/mol

---

## Relaxed crystal structures (±0.7 kcal/mol per atom)

### Li2VF4
Space group Pna2_1 (No. 33), 56 atoms in the conventional cell
Cell: a = 12.159 Å, b = 5.785 Å, c = 8.615 Å
Li ×4; neighbours 5 F at 1.83–2.13 Å
Li ×4; neighbours 4 F at 1.83–1.93 Å
Li ×4; neighbours 4 F at 1.85–1.99 Å
Li ×4; neighbours 5 F at 1.84–2.06 Å
V ×4; neighbours 6 F at 2.05–2.16 Å
V ×4; neighbours 6 F at 2.04–2.13 Å
F ×4; neighbours 3 Li at 1.83–2.13 Å, 1 V at 2.05 Å
F ×4; neighbours 1 Li at 1.92 Å, 2 V at 2.09–2.11 Å
F ×4; neighbours 3 Li at 1.84–2.04 Å, 1 V at 2.05 Å
F ×4; neighbours 2 Li at 1.92 Å, 2 V at 2.05–2.08 Å
F ×4; neighbours 2 Li at 1.95–1.99 Å, 2 V at 2.13–2.16 Å
F ×4; neighbours 3 Li at 1.83–2.06 Å, 1 V at 2.06 Å
F ×4; neighbours 1 Li at 1.85 Å, 2 V at 2.04–2.12 Å
F ×4; neighbours 3 Li at 1.88–2.01 Å, 1 V at 2.10 Å
Volume 75.7 Å³ per formula unit, formation energy -485 kcal/mol

### MgFe8O8F8
Space group Pm (No. 6), 25 atoms in the conventional cell
Cell: a = 9.445 Å, b = 3.005 Å, c = 9.648 Å, β = 92.22 °
Mg ×1; neighbours 1 F at 1.90 Å, 5 O at 1.96–2.10 Å
Fe ×1; neighbours 3 O at 1.86–2.10 Å, 2 F at 2.07 Å
Fe ×1; neighbours 6 O at 1.90–2.35 Å
Fe ×1; neighbours 3 O at 1.88 Å, 3 F at 2.09 Å
Fe ×1; neighbours 3 O at 1.90–2.06 Å, 3 F at 2.03–2.11 Å
Fe ×1; neighbours 3 O at 1.89–1.90 Å, 3 F at 2.03–2.12 Å
Fe ×1; neighbours 6 F at 2.03–2.14 Å
Fe ×1; neighbours 3 O at 1.90 Å, 3 F at 2.05–2.12 Å
Fe ×1; neighbours 3 O at 1.87–1.97 Å, 3 F at 2.05–2.14 Å
O ×1; neighbours 3 Fe at 1.88–1.90 Å
O ×1; neighbours 3 Fe at 2.06–2.10 Å, 2 Mg at 2.09 Å
O ×1; neighbours 3 Fe at 1.86–1.89 Å
O ×1; neighbours 3 Fe at 1.90–2.35 Å, 1 Mg at 1.96 Å
O ×1; neighbours 3 Fe at 1.89–1.90 Å
O ×1; neighbours 3 Fe at 1.87–1.90 Å
O ×1; neighbours 3 Fe at 1.91 Å
O ×1; neighbours 3 Fe at 1.97–2.21 Å, 2 Mg at 2.10 Å
F ×1; neighbours 3 Fe at 2.03–2.09 Å
F ×1; neighbours 3 Fe at 2.11–2.14 Å
F ×1; neighbours 3 Fe at 2.03–2.09 Å
F ×1; neighbours 3 Fe at 2.03–2.12 Å
F ×1; neighbours 3 Fe at 2.04 Å
F ×1; neighbours 3 Fe at 2.08–2.12 Å
F ×1; neighbours 1 Mg at 1.90 Å, 2 Fe at 2.14 Å
F ×1; neighbours 3 Fe at 2.05–2.07 Å
Volume 273.6 Å³ per formula unit, formation energy -1230 kcal/mol